# Crystal structure (calculated, ±0.05 eV per atom)

### Sm2Fe3Ru
Space group R-3m (No. 166), 18 atoms in the conventional cell
Cell: a = 5.193 Å, c = 13.171 Å
Sm ×6 at 0.3333 0.6667 0.5413; neighbours 3 Ru at 3.05 Å, 9 Fe at 3.08–3.12 Å, 4 Sm at 3.19–3.30 Å
Fe ×9 at 0.8333 0.1667 0.6667; neighbours 4 Fe at 2.60 Å, 2 Ru at 2.66 Å, 6 Sm at 3.08–3.12 Å
Ru ×3 at 0.0000 0.0000 0.5000; neighbours 6 Fe at 2.66 Å, 6 Sm at 3.05 Å
Volume 102.6 Å³ per formula unit, formation energy -0.59 eV per formula unit
Same arrangement of atoms: Er2Co3Cu, Nd2Al3Ga, Y2Fe3Al, Zr2MnFe3


# Crystal structures (±0.05 eV/atom)

N3S3Cl3O2
Space group P2_1/c (No. 14), 88 atoms in the conventional cell
Cell: a = 10.144 Å, b = 7.295 Å, c = 23.511 Å, β = 113.36 °
S ×4 at 0.0174 0.7115 0.9441; neighbours 2 N at 1.60 Å, 1 Cl at 2.08 Å
S ×4 at 0.5052 0.9867 0.8056; neighbours 2 N at 1.59 Å, 1 Cl at 2.10 Å
S ×4 at 0.8092 0.4692 0.8708; neighbours 1 O at 1.41 Å, 2 N at 1.56 Å, 1 Cl at 2.00 Å
S ×4 at 0.8864 0.7595 0.8165; neighbours 1 O at 1.41 Å, 2 N at 1.56 Å, 1 Cl at 2.02 Å
S ×4 at 0.4216 0.1840 0.8865; neighbours 1 O at 1.41 Å, 2 N at 1.56 Å, 1 Cl at 2.02 Å
S ×4 at 0.6535 0.9538 0.9324; neighbours 1 O at 1.42 Å, 2 N at 1.56 Å, 1 Cl at 2.01 Å
N ×4 at 0.8977 0.5580 0.9353; neighbours 2 S at 1.56–1.60 Å
N ×4 at 0.7788 0.6036 0.8151; neighbours 2 S at 1.57 Å
N ×4 at 0.9764 0.8347 0.8829; neighbours 2 S at 1.56–1.61 Å
N ×4 at 0.6466 0.9342 0.8650; neighbours 2 S at 1.56–1.60 Å
N ×4 at 0.5626 0.1171 0.9405; neighbours 2 S at 1.56 Å
N ×4 at 0.4178 0.1481 0.8204; neighbours 2 S at 1.56–1.59 Å
Cl ×4 at 0.1972 0.5697 0.9470; neighbours 1 S at 2.08 Å
Cl ×4 at 0.9318 0.2663 0.8610; neighbours 1 S at 2.00 Å
Cl ×4 at 0.0256 0.6409 0.7859; neighbours 1 S at 2.02 Å
Cl ×4 at 0.5638 0.7256 0.9487; neighbours 1 S at 2.01 Å
Cl ×4 at 0.2622 0.0289 0.8919; neighbours 1 S at 2.02 Å
Cl ×4 at 0.3741 0.7540 0.7914; neighbours 1 S at 2.10 Å
O ×4 at 0.6806 0.3879 0.8684; neighbours 1 S at 1.41 Å
O ×4 at 0.8173 0.9013 0.7741; neighbours 1 S at 1.41 Å
O ×4 at 0.3896 0.3676 0.8952; neighbours 1 S at 1.41 Å
O ×4 at 0.7970 0.9609 0.9769; neighbours 1 S at 1.42 Å
Volume 199.7 Å³ per formula unit, formation energy -0.023 eV/atom

TmBiO3
Space group R3c (No. 161), 30 atoms in the conventional cell
Cell: a = 6.030 Å, c = 14.972 Å
Tm ×6 at 0.0000 0.0000 0.7762; neighbours 6 O at 2.18–2.31 Å
Bi ×6 at 0.0000 0.0000 0.9848; neighbours 6 O at 2.18–2.72 Å
O ×18 at 0.0631 0.2931 0.8868; neighbours 2 Bi at 2.18–2.72 Å, 2 Tm at 2.18–2.31 Å
Volume 78.6 Å³ per formula unit, formation energy -2.534 eV/atom
Same arrangement of atoms: CaSnS3, HoBiO3, ScBiO3, YbBiO3

Sr5P3O12F
Space group P6_3/m (No. 176), 42 atoms in the conventional cell
Cell: a = 9.678 Å, c = 7.256 Å
Sr ×4 at 0.3333 0.6667 0.9997; neighbours 9 O at 2.55–2.88 Å
Sr ×6 at 0.0141 0.2545 0.2500; neighbours 1 F at 2.40 Å, 6 O at 2.48–2.73 Å
P ×6 at 0.4000 0.3679 0.2500; neighbours 4 O at 1.54 Å
O ×6 at 0.5837 0.4641 0.2500; neighbours 1 P at 1.54 Å, 3 Sr at 2.48–2.56 Å
O ×12 at 0.2601 0.9152 0.9215; neighbours 1 P at 1.54 Å, 3 Sr at 2.51–2.88 Å
O ×6 at 0.6695 0.5197 0.7500; neighbours 1 P at 1.54 Å, 3 Sr at 2.55–2.73 Å
F ×2 at 0.0000 0.0000 0.2500; neighbours 3 Sr at 2.40 Å
Volume 294.3 Å³ per formula unit, formation energy -3.386 eV/atom
Same arrangement of atoms: Ba5Mn3O12F, Eu5P3O12F, Ba5Cr3O12F, Pb5As3O12F

Pd2CdHg
Space group Fm-3m (No. 225), 16 atoms in the conventional cell
Cell: a = 6.424 Å
Cd ×4 at 0.0000 0.0000 0.0000; neighbours 8 Pd at 2.78 Å, 6 Hg at 3.21 Å
Hg ×4 at 0.5000 0.0000 0.0000; neighbours 8 Pd at 2.78 Å, 6 Cd at 3.21 Å
Pd ×8 at 0.7500 0.2500 0.2500; neighbours 4 Cd at 2.78 Å, 4 Hg at 2.78 Å, 6 Pd at 3.21 Å
Volume 66.3 Å³ per formula unit, formation energy -0.441 eV/atom
Same arrangement of atoms: Sc2RhGa, LiTmIn2, MgSc2Ru, Hf2OsRh

FeAsO6
Space group P1 (No. 1), 64 atoms in the conventional cell
Cell: a = 9.041 Å, b = 9.507 Å, c = 11.317 Å, α = 90.19 °, β = 90.03 °, γ = 90.62 °
Fe: neighbours 4 O at 1.85 Å
As: neighbours 4 O at 1.67 Å
O: neighbours 0 to 1 As at 1.67 Å, 0 to 1 Fe at 1.85 Å, 0 to 1 O at 1.20 Å
Volume 121.6 Å³ per formula unit, formation energy -1.135 eV/atom

Rb2TlYI6
Space group Fm-3m (No. 225), 40 atoms in the conventional cell
Cell: a = 12.488 Å
Rb ×8 at 0.7500 0.7500 0.7500; neighbours 12 I at 4.42 Å
Y ×4 at 0.5000 0.5000 0.0000; neighbours 6 I at 2.98 Å
Tl ×4 at 0.5000 0.5000 0.5000; neighbours 6 I at 3.27 Å
I ×24 at 0.2385 0.0000 0.0000; neighbours 1 Y at 2.98 Å, 1 Tl at 3.27 Å, 4 Rb at 4.42 Å
Volume 486.8 Å³ per formula unit, formation energy -1.398 eV/atom
Same arrangement of atoms: Rb2AgPrCl6, K2CuAsF6, Cs2CuSmCl6, Rb2KErCl6